MgY4Bi4O12 polymorphs (calculated, ±3 kcal/mol)

A) P1, 335.6 Å³ per formula unit, relative energy 7.7 kcal/mol; a = 6.294 Å, b = 6.301 Å, c = 8.513 Å, α = 95.3 °, β = 90.8 °, γ = 93.2 °
   Y: 6 O at 2.15–2.88 Å
   Mg: 4 O at 1.99–2.09 Å
   Bi: 3 to 5 O at 2.09–2.77 Å
   O: 1 to 2 Bi at 2.09–2.77 Å, 2 Y at 2.15–2.88 Å, 0 to 1 Mg at 1.99–2.09 Å
B) P1, 334.9 Å³ per formula unit, relative energy 0.0 kcal/mol; a = 6.127 Å, b = 6.288 Å, c = 8.721 Å, α = 86.1 °, β = 88.0 °, γ = 88.6 °
   Y: 6 O at 2.16–2.51 Å
   Mg: 4 O at 2.03–2.05 Å
   Bi: 4 to 5 O at 2.08–2.90 Å
   O: 1 to 2 Bi at 2.08–2.90 Å, 2 Y at 2.16–2.51 Å, 0 to 1 Mg at 2.03–2.05 Å
C) P1, 351.6 Å³ per formula unit, relative energy 14.7 kcal/mol; a = 5.656 Å, b = 5.681 Å, c = 10.985 Å, α = 88.8 °, β = 88.4 °, γ = 85.4 °
   Y: 5 to 6 O at 2.11–2.43 Å
   Mg: 3 O at 1.90–1.96 Å
   Bi: 3 to 5 O at 2.09–2.92 Å
   O: 1 to 2 Y at 2.11–2.43 Å, 0 to 2 Bi at 2.09–2.92 Å, 0 to 1 Mg at 1.90–1.96 Å


MgY5Mo2O12 polymorphs (±7 meV/atom)

1) P1, 257.1 Å³ per formula unit, energy above the lowest 71 meV/atom; a = 5.743 Å, b = 6.646 Å, c = 7.639 Å, α = 105.4 °, β = 93.2 °, γ = 111.8 °
   Y: 6 to 8 O at 2.18–3.19 Å
   Mg: 6 O at 1.97–2.52 Å
   Mo: 6 O at 1.90–2.18 Å, 1 Mo at 2.44 Å
   O: 0 to 2 Mo at 1.90–2.18 Å, 1 to 4 Y at 2.18–3.19 Å, 0 to 1 Mg at 1.97–2.52 Å

2) C2, 250.6 Å³ per formula unit, energy above the lowest 0 meV/atom; a = 12.253 Å, b = 5.809 Å, c = 7.371 Å, β = 107.2 °
   Y: 6 to 7 O at 2.15–2.47 Å
   Mg: 6 O at 2.12–2.19 Å
   Mo: 6 O at 1.95–2.26 Å, 1 Mo at 2.42 Å
   O: 0 to 1 Mg at 2.12–2.19 Å, 0 to 2 Mo at 1.95–2.26 Å, 1 to 4 Y at 2.15–2.47 Å

3) P1, 256.4 Å³ per formula unit, energy above the lowest 88 meV/atom; a = 5.713 Å, b = 6.786 Å, c = 7.489 Å, α = 105.8 °, β = 91.9 °, γ = 111.8 °
   Y: 6 to 7 O at 2.15–3.19 Å
   Mg: 6 O at 1.96–2.41 Å
   Mo: 6 O at 1.93–2.17 Å, 1 Mo at 2.43 Å
   O: 0 to 2 Mo at 1.93–2.17 Å, 1 to 4 Y at 2.15–3.19 Å, 0 to 1 Mg at 1.96–2.41 Å


MgYCu polymorphs (±0.5 kcal/mol)

1) F-43m, 78.3 Å³ per formula unit, relative energy 56.7 kcal/mol
   Y: 4 Mg at 2.94 Å, 4 Cu at 2.94 Å
   Mg: 4 Y at 2.94 Å, 6 Cu at 3.40 Å
   Cu: 4 Y at 2.94 Å, 6 Mg at 3.40 Å

2) P-62m, 63.5 Å³ per formula unit, relative energy 0.0 kcal/mol
   Y: 5 Cu at 3.00–3.07 Å, 6 Mg at 3.24–3.33 Å, 6 Y at 3.88–3.99 Å
   Mg: 4 Cu at 2.69–2.87 Å, 2 Mg at 3.12 Å, 6 Y at 3.24–3.33 Å
   Cu: 3 Mg at 2.87 Å, 6 Y at 3.00 Å
   Cu: 6 Mg at 2.69 Å, 3 Y at 3.07 Å


MgYSe3 polymorphs (±3 kJ/mol)

A) R-3, 128.0 Å³ per formula unit, relative energy 32.9 kJ/mol; a = 7.024 Å, c = 17.975 Å
   Y (0.667, 0.333, 0.680): 6 Se at 2.79–2.85 Å
   Mg (0.333, 0.667, 0.819): 6 Se at 2.63–2.80 Å
   Se (0.655, 0.679, 0.914): 2 Mg at 2.63–2.80 Å, 2 Y at 2.79–2.85 Å

B) P-1, 119.2 Å³ per formula unit, relative energy 0.0 kJ/mol; a = 5.837 Å, b = 7.058 Å, c = 7.169 Å, α = 111.6 °, β = 97.2 °, γ = 113.6 °
   Y (0.934, 0.150, 0.805): 7 Se at 2.85–3.30 Å
   Mg (0.329, 0.668, 0.500): 6 Se at 2.66–2.72 Å
   Se (0.314, 0.300, 0.197): 2 Mg at 2.66–2.69 Å, 2 Y at 2.88–2.91 Å
   Se (0.855, 0.400, 0.193): 2 Mg at 2.68–2.70 Å, 2 Y at 2.90 Å
   Se (0.335, 0.077, 0.650): 2 Mg at 2.67–2.72 Å, 3 Y at 2.85–3.30 Å